Crystal structures (calculated, from a machine-learned potential, ±0.05 eV per atom)

C
Space group I4/mmm (No. 139), 24 atoms in the conventional cell
Cell: a = 9.445 Å, c = 2.790 Å
C ×8; neighbours 4 C at 1.46–1.66 Å
C ×16; neighbours 2 C at 1.20–1.46 Å
Volume 10.4 Å³ per formula unit, formation energy 1.07 eV per formula unit

---

BaHo4Si5O17
Space group P2_1/m (No. 11), 54 atoms in the conventional cell
Cell: a = 5.515 Å, b = 19.665 Å, c = 6.848 Å, β = 106.44 °
Ba ×2; neighbours 12 O at 2.67–3.63 Å
Ho ×4; neighbours 6 O at 2.21–2.33 Å
Ho ×4; neighbours 6 O at 2.19–2.37 Å
Si ×2; neighbours 4 O at 1.62–1.64 Å
Si ×4; neighbours 4 O at 1.60–1.68 Å
Si ×4; neighbours 4 O at 1.61–1.64 Å
O ×2; neighbours 1 Si at 1.62 Å, 2 Ho at 2.29 Å, 1 Ba at 2.91 Å
O ×2; neighbours 1 Si at 1.62 Å, 2 Ho at 2.37 Å, 1 Ba at 2.94 Å
O ×4; neighbours 2 Si at 1.64–1.68 Å, 1 Ba at 3.07 Å
O ×4; neighbours 1 Si at 1.60 Å, 1 Ho at 2.20 Å, 2 Ba at 2.67–3.63 Å
O ×4; neighbours 1 Si at 1.63 Å, 2 Ho at 2.27–2.33 Å, 1 Ba at 3.46 Å
O ×4; neighbours 1 Si at 1.62 Å, 2 Ho at 2.21–2.30 Å
O ×4; neighbours 1 Si at 1.61 Å, 1 Ho at 2.19 Å, 1 Ba at 2.80 Å
O ×4; neighbours 1 Si at 1.62 Å, 2 Ho at 2.24 Å
O ×2; neighbours 2 Si at 1.63 Å
O ×4; neighbours 1 Si at 1.64 Å, 2 Ho at 2.24 Å
Volume 356.2 Å³ per formula unit, formation energy -96.79 eV per formula unit

---

Hf2NiAl3
Space group R-3m (No. 166), 18 atoms in the conventional cell
Cell: a = 5.217 Å, c = 12.295 Å
Hf ×6; neighbours 9 Al at 2.95–3.04 Å, 3 Ni at 3.05 Å, 4 Hf at 3.11–3.17 Å
Al ×9; neighbours 2 Ni at 2.54 Å, 4 Al at 2.61 Å, 6 Hf at 2.95–3.04 Å
Ni ×3; neighbours 6 Al at 2.54 Å, 6 Hf at 3.05 Å
Volume 96.6 Å³ per formula unit, formation energy -3.43 eV per formula unit
Same arrangement of atoms: Y2Mn3Fe, Hf2AgAl3, Dy2FeAl3, Hf2ZnAl3